Crystal structures (computed, from a machine-learned potential, ±5 kJ/mol per atom)

Li2Mn3Se4O12
Space group P-1 (No. 2), 42 atoms in the conventional cell
Cell: a = 7.436 Å, b = 8.370 Å, c = 10.576 Å, α = 74.20 °, β = 87.85 °, γ = 63.84 °
Li ×2 at 0.2444 0.5467 0.0700; neighbours 4 O at 1.94–2.20 Å
Li ×2 at 0.3533 0.5458 0.5845; neighbours 4 O at 1.91–2.00 Å
Mn ×1 at 0.0000 0.0000 0.0000; neighbours 6 O at 2.10–2.37 Å
Mn ×1 at 0.0000 0.0000 0.5000; neighbours 6 O at 2.10–2.28 Å
Mn ×2 at 0.0599 0.2854 0.2156; neighbours 6 O at 2.09–2.31 Å
Mn ×2 at 0.0550 0.6266 0.3281; neighbours 6 O at 2.12–2.39 Å
Se ×2 at 0.2935 0.2134 0.5182; neighbours 3 O at 1.69 Å
Se ×2 at 0.2798 0.2454 0.9324; neighbours 3 O at 1.67–1.74 Å
Se ×2 at 0.3300 0.7414 0.7949; neighbours 3 O at 1.65–1.74 Å
Se ×2 at 0.3218 0.8186 0.2707; neighbours 3 O at 1.69–1.70 Å
O ×2 at 0.1034 0.1591 0.5709; neighbours 1 Se at 1.70 Å, 2 Mn at 2.10–2.20 Å
O ×2 at 0.0462 0.4068 0.8487; neighbours 1 Se at 1.74 Å, 2 Mn at 2.17–2.24 Å, 1 Li at 2.20 Å
O ×2 at 0.2553 0.0488 0.9768; neighbours 1 Se at 1.67 Å, 1 Mn at 2.10 Å
O ×2 at 0.2162 0.3360 0.3579; neighbours 1 Se at 1.69 Å, 2 Mn at 2.12–2.17 Å
O ×2 at 0.2618 0.3024 0.0753; neighbours 1 Se at 1.69 Å, 1 Li at 1.98 Å, 1 Mn at 2.09 Å
O ×2 at 0.2228 0.3874 0.5890; neighbours 1 Se at 1.69 Å, 1 Li at 1.95 Å, 1 Mn at 2.25 Å
O ×2 at 0.1296 0.8191 0.1882; neighbours 1 Se at 1.70 Å, 2 Mn at 2.10–2.13 Å
O ×2 at 0.1477 0.7515 0.9038; neighbours 1 Se at 1.73 Å, 1 Li at 1.98 Å, 2 Mn at 2.20–2.37 Å
O ×2 at 0.1958 0.7409 0.6642; neighbours 1 Se at 1.74 Å, 1 Li at 1.93 Å, 2 Mn at 2.28–2.31 Å
O ×2 at 0.3544 0.6320 0.3973; neighbours 1 Se at 1.69 Å, 2 Li at 1.91–2.00 Å, 1 Mn at 2.39 Å
O ×2 at 0.2029 0.9948 0.3405; neighbours 1 Se at 1.70 Å, 2 Mn at 2.21 Å
O ×2 at 0.5041 0.4798 0.1557; neighbours 1 Se at 1.65 Å, 1 Li at 1.94 Å
Volume 282.9 Å³ per formula unit, formation energy -3214 kJ/mol

---

Rb2CrH2Cl5O
Space group Pnma (No. 62), 44 atoms in the conventional cell
Cell: a = 13.620 Å, b = 9.608 Å, c = 7.132 Å
Rb ×8 at 0.8535 0.4965 0.3488; neighbours 10 Cl at 3.26–3.88 Å, 1 O at 3.73 Å
Cr ×4 at 0.8926 0.7500 0.8034; neighbours 1 O at 2.03 Å, 5 Cl at 2.32–2.35 Å
H ×8 at 0.0344 0.6680 0.0373; neighbours 1 O at 0.97 Å
Cl ×4 at 0.7898 0.7500 0.0656; neighbours 1 Cr at 2.34 Å, 4 Rb at 3.28–3.44 Å
Cl ×4 at 0.9932 0.7500 0.5352; neighbours 1 Cr at 2.35 Å, 4 Rb at 3.26–3.37 Å
Cl ×4 at 0.7564 0.7500 0.6079; neighbours 1 Cr at 2.32 Å, 4 Rb at 3.29–3.33 Å
Cl ×8 at 0.8990 0.5058 0.8119; neighbours 1 Cr at 2.35 Å, 4 Rb at 3.36–3.88 Å
O ×4 at 0.0145 0.7500 0.9668; neighbours 2 H at 0.97 Å, 1 Cr at 2.03 Å, 2 Rb at 3.73 Å
Volume 233.3 Å³ per formula unit, formation energy -1827 kJ/mol

---

YScCu2
Space group Fm-3m (No. 225), 16 atoms in the conventional cell
Cell: a = 6.716 Å
Y ×4 at 0.0000 0.0000 0.0000; neighbours 8 Cu at 2.91 Å, 6 Sc at 3.36 Å, 12 Y at 4.75 Å
Sc ×4 at 0.5000 0.5000 0.5000; neighbours 8 Cu at 2.91 Å, 6 Y at 3.36 Å
Cu ×8 at 0.7500 0.7500 0.7500; neighbours 4 Sc at 2.91 Å, 4 Y at 2.91 Å
Volume 75.7 Å³ per formula unit, formation energy -81 kJ/mol
Same arrangement of atoms: NdAu2Ga, Li2SmAl, MgPmAu2, Li2YbGe

---

MgIn2Se4
Space group Fd-3m (No. 227), 56 atoms in the conventional cell, origin choice 2
Cell: a = 11.219 Å
Mg ×8 at 0.3750 0.3750 0.3750; neighbours 4 Se at 2.57 Å
In ×16 at 0.2500 0.7500 0.5000; neighbours 6 Se at 2.72 Å
Se ×32 at 0.7573 0.7573 0.7573; neighbours 1 Mg at 2.57 Å, 3 In at 2.72 Å
Volume 176.5 Å³ per formula unit, formation energy -603 kJ/mol
Same arrangement of atoms: HgY2O4, ZnMn2Se4, Cr2AgTe4, Al2FeO4

---

Ta9V2O25
Space group C2 (No. 5), 72 atoms in the conventional cell
Cell: a = 22.049 Å, b = 3.853 Å, c = 15.525 Å, β = 134.25 °
Ta ×2 at 0.0000 0.9646 0.5000; neighbours 6 O at 1.83–2.03 Å
Ta ×4 at 0.8977 0.0007 0.1757; neighbours 6 O at 1.81–2.33 Å
Ta ×4 at 0.2851 0.5025 0.3954; neighbours 6 O at 1.84–2.20 Å
Ta ×4 at 0.1807 0.5011 0.0661; neighbours 6 O at 1.79–2.34 Å
Ta ×4 at 0.8788 0.0020 0.7164; neighbours 6 O at 1.90–2.18 Å
V ×4 at 0.0380 0.0014 0.9682; neighbours 6 O at 1.95–2.17 Å, 1 V at 2.47 Å
O ×4 at 0.8424 0.0013 0.9818; neighbours 3 Ta at 2.00–2.33 Å, 1 V at 2.17 Å
O ×4 at 0.1532 0.5020 0.3106; neighbours 3 Ta at 1.99–2.20 Å
O ×4 at 0.1134 0.5009 0.8648; neighbours 3 Ta at 1.99–2.34 Å
O ×4 at 0.7482 0.0023 0.6320; neighbours 3 Ta at 2.00–2.18 Å
O ×4 at 0.2847 0.5014 0.1032; neighbours 2 Ta at 1.89–1.93 Å
O ×4 at 0.8330 0.0020 0.5517; neighbours 2 Ta at 1.85–1.99 Å
O ×4 at 0.0594 0.5013 0.9776; neighbours 2 V at 1.96 Å, 1 Ta at 1.98 Å
O ×4 at 0.9145 0.0017 0.8688; neighbours 1 Ta at 1.90 Å, 2 V at 1.95–1.98 Å
O ×2 at 0.0000 0.4905 0.5000; neighbours 2 Ta at 1.83–2.03 Å
O ×4 at 0.9540 0.9972 0.3332; neighbours 2 Ta at 1.81–2.02 Å
O ×4 at 0.3850 0.5014 0.4338; neighbours 2 Ta at 1.84–1.97 Å
O ×4 at 0.2262 0.5014 0.2170; neighbours 2 Ta at 1.79–2.08 Å
O ×4 at 0.9940 0.0015 0.7947; neighbours 2 Ta at 1.90–2.09 Å, 1 V at 2.13 Å
Volume 472.4 Å³ per formula unit, formation energy -10276 kJ/mol

---

Ba3W2N4
Space group Pnna (No. 52), 36 atoms in the conventional cell
Cell: a = 6.190 Å, b = 10.727 Å, c = 10.228 Å
Ba ×8 at 0.1228 0.1610 0.4200; neighbours 6 N at 2.73–3.42 Å
Ba ×4 at 0.2500 0.5000 0.3997; neighbours 6 N at 2.93–3.05 Å
W ×4 at 0.2500 0.5000 0.7377; neighbours 4 N at 1.95–1.98 Å, 2 W at 2.78 Å
W ×4 at 0.1347 0.2500 0.7500; neighbours 4 N at 2.03–2.10 Å, 2 W at 2.78 Å
N ×8 at 0.3344 0.3514 0.6347; neighbours 2 W at 1.98–2.03 Å, 5 Ba at 2.77–3.42 Å
N ×8 at 0.0199 0.4159 0.8333; neighbours 2 W at 1.95–2.10 Å, 4 Ba at 2.73–3.05 Å
Volume 169.8 Å³ per formula unit, formation energy -477 kJ/mol